Relaxed crystal structures (computed, ±0.03 eV/atom)

### MgLaAl11O19
Space group P6_3mc (No. 186), 64 atoms in the conventional cell
Cell: a = 5.569 Å, c = 21.964 Å
La ×2 at 0.6667 0.3333 0.2512; neighbours 12 O at 2.64–2.79 Å
Mg ×2 at 0.3333 0.6667 0.0270; neighbours 4 O at 1.90–1.95 Å
Al ×2 at 0.0000 0.0000 0.0029; neighbours 6 O at 1.85–1.92 Å
Al ×2 at 0.0000 0.0000 0.2375; neighbours 4 O at 1.76–1.84 Å
Al ×6 at 0.3334 0.1667 0.1072; neighbours 6 O at 1.85–1.96 Å
Al ×6 at 0.6631 0.8316 0.8919; neighbours 6 O at 1.83–2.01 Å
Al ×2 at 0.3333 0.6667 0.1883; neighbours 6 O at 1.86–1.99 Å
Al ×2 at 0.6667 0.3333 0.8095; neighbours 6 O at 1.85–1.98 Å
Al ×2 at 0.6667 0.3333 0.9741; neighbours 4 O at 1.79 Å
O ×6 at 0.6387 0.8194 0.2491; neighbours 3 Al at 1.76–1.99 Å, 2 La at 2.79 Å
O ×2 at 0.0000 0.0000 0.1537; neighbours 4 Al at 1.84–1.91 Å
O ×2 at 0.0000 0.0000 0.8539; neighbours 3 Al at 1.83 Å
O ×2 at 0.6667 0.3333 0.0560; neighbours 4 Al at 1.80–1.96 Å
O ×2 at 0.3333 0.6667 0.9381; neighbours 3 Al at 1.89 Å, 1 Mg at 1.95 Å
O ×6 at 0.7039 0.8519 0.0563; neighbours 3 Al at 1.85–1.89 Å, 1 Mg at 1.90 Å
O ×6 at 0.3130 0.1565 0.9490; neighbours 4 Al at 1.79–2.01 Å
O ×6 at 0.9866 0.4933 0.1513; neighbours 3 Al at 1.85 Å, 1 La at 2.68 Å
O ×6 at 0.0079 0.5039 0.8479; neighbours 3 Al at 1.85 Å, 1 La at 2.64 Å
Volume 294.9 Å³ per formula unit, formation energy -3.522 eV/atom

### SrMgLa3AlO8
Space group Amm2 (No. 38), 28 atoms in the conventional cell
Cell: a = 5.364 Å, b = 5.382 Å, c = 12.575 Å
Sr ×2 at 0.5000 0.5000 0.3583; neighbours 9 O at 2.46–2.71 Å
La ×2 at 0.0000 0.0000 0.3625; neighbours 9 O at 2.36–2.73 Å
La ×2 at 0.0000 0.5000 0.1402; neighbours 9 O at 2.34–2.73 Å
La ×2 at 0.5000 0.0000 0.1376; neighbours 9 O at 2.44–2.72 Å
Mg ×2 at 0.0000 0.5000 0.4951; neighbours 6 O at 1.96–2.26 Å
Al ×2 at 0.5000 0.5000 0.0008; neighbours 6 O at 1.84–2.13 Å
O ×2 at 0.0000 0.0000 0.1749; neighbours 1 Mg at 2.26 Å, 5 La at 2.36–2.73 Å
O ×2 at 0.5000 0.5000 0.1624; neighbours 1 Al at 2.03 Å, 1 Sr at 2.46 Å, 4 La at 2.70 Å
O ×2 at 0.5000 0.0000 0.3318; neighbours 1 Al at 2.13 Å, 3 La at 2.44–2.71 Å, 2 Sr at 2.71 Å
O ×2 at 0.0000 0.5000 0.3264; neighbours 1 Mg at 2.12 Å, 3 La at 2.34–2.73 Å, 2 Sr at 2.71 Å
O ×8 at 0.2561 0.2602 0.0025; neighbours 1 Al at 1.84 Å, 1 Mg at 1.96 Å, 3 La at 2.56–2.58 Å, 1 Sr at 2.64 Å
Volume 181.5 Å³ per formula unit, formation energy -3.555 eV/atom